# Crystal structure (computed, ±0.05 eV per atom)

TiPd2Ga
Space group Fm-3m (No. 225), 16 atoms in the conventional cell
Cell: a = 6.177 Å
Ti ×4 at 0.5000 0.5000 0.5000
Ga ×4 at 0.0000 0.0000 0.0000
Pd ×8 at 0.7500 0.2500 0.7500
Volume 58.9 Å³ per formula unit, formation energy -2.93 eV per formula unit